## Crystal structures (calculated, from a machine-learned potential, ±5 kJ/mol per atom)

### NiSi
Space group P4/nmm (No. 129), 4 atoms in the conventional cell, origin choice 2
Cell: a = 3.142 Å, c = 4.669 Å
Si ×2 at 0.7500 0.7500 0.1561; neighbours 6 Ni at 2.33–2.39 Å, 4 Si at 2.66 Å
Ni ×2 at 0.7500 0.7500 0.6568; neighbours 6 Si at 2.33–2.39 Å, 4 Ni at 2.66 Å
Volume 23.0 Å³ per formula unit, formation energy -82 kJ/mol

### SrGa12O19
Space group P6_3mc (No. 186), 64 atoms in the conventional cell
Cell: a = 5.775 Å, c = 22.708 Å
Sr ×2 at 0.6667 0.3333 0.2488; neighbours 12 O at 2.76–2.89 Å
Ga ×6 at 0.8313 0.6626 0.3908; neighbours 6 O at 1.88–2.07 Å
Ga ×6 at 0.8323 0.6646 0.1098; neighbours 6 O at 1.88–2.08 Å
Ga ×2 at 0.6667 0.3333 0.5275; neighbours 4 O at 1.87 Å
Ga ×2 at 0.6667 0.3333 0.6900; neighbours 6 O at 1.93–2.04 Å
Ga ×2 at 0.6667 0.3333 0.8102; neighbours 6 O at 1.94–2.03 Å
Ga ×2 at 0.0000 0.0000 0.5003; neighbours 6 O at 1.95 Å
Ga ×2 at 0.0000 0.0000 0.7563; neighbours 4 O at 1.83–2.12 Å
Ga ×2 at 0.6667 0.3333 0.9728; neighbours 4 O at 1.87 Å
O ×6 at 0.8444 0.6889 0.5523; neighbours 4 Ga at 1.87–2.08 Å
O ×6 at 0.8450 0.6899 0.9472; neighbours 4 Ga at 1.88–2.07 Å
O ×6 at 0.5044 0.4956 0.3501; neighbours 3 Ga at 1.88–1.94 Å, 1 Sr at 2.81 Å
O ×6 at 0.5043 0.4957 0.1503; neighbours 3 Ga at 1.88–1.93 Å, 1 Sr at 2.76 Å
O ×6 at 0.8178 0.6357 0.7506; neighbours 3 Ga at 1.83–2.04 Å, 2 Sr at 2.89 Å
O ×2 at 0.6667 0.3333 0.4448; neighbours 4 Ga at 1.88–2.05 Å
O ×2 at 0.0000 0.0000 0.6491; neighbours 3 Ga at 1.90 Å
O ×2 at 0.6667 0.3333 0.0553; neighbours 4 Ga at 1.87–2.07 Å
O ×2 at 0.0000 0.0000 0.8495; neighbours 4 Ga at 1.93–2.12 Å
Volume 327.9 Å³ per formula unit, formation energy -7275 kJ/mol

### Li3Fe4VO8
Space group C2/m (No. 12), 32 atoms in the conventional cell
Cell: a = 10.164 Å, b = 5.902 Å, c = 5.910 Å, β = 125.09 °
Li ×4 at 0.7500 0.2500 0.0000; neighbours 6 O at 2.10–2.15 Å
Li ×2 at 0.0000 0.0000 0.0000; neighbours 6 O at 2.15 Å
V ×2 at 0.0000 0.5000 0.5000; neighbours 6 O at 2.01–2.03 Å
Fe ×2 at 0.0000 0.5000 0.0000; neighbours 6 O at 2.08 Å
Fe ×2 at 0.5000 0.5000 0.5000; neighbours 6 O at 2.08 Å
Fe ×4 at 0.2500 0.7500 0.5000; neighbours 6 O at 2.03–2.06 Å
O ×4 at 0.2412 0.5000 0.7277; neighbours 1 V at 2.01 Å, 2 Fe at 2.03 Å, 3 Li at 2.15 Å
O ×8 at 0.9973 0.7430 0.7408; neighbours 1 V at 2.03 Å, 3 Fe at 2.06–2.09 Å, 2 Li at 2.10–2.15 Å
O ×4 at 0.7504 0.5000 0.7410; neighbours 4 Fe at 2.05–2.08 Å, 2 Li at 2.13 Å
Volume 145.0 Å³ per formula unit, formation energy -3031 kJ/mol

### KSr3
Space group Pm-3m (No. 221), 4 atoms in the conventional cell
Cell: a = 6.124 Å
K ×1 at 0.5000 0.5000 0.5000; neighbours 12 Sr at 4.33 Å
Sr ×3 at 0.0000 0.5000 0.0000; neighbours 4 K at 4.33 Å, 8 Sr at 4.33 Å
Volume 229.7 Å³ per formula unit, formation energy 37 kJ/mol

* * *

## Crystal structure (±1.2 kcal/mol per atom)

### Nd2Co2Al
Space group Immm (No. 71), 10 atoms in the conventional cell
Cell: a = 4.082 Å, b = 5.600 Å, c = 8.594 Å
Nd ×4 at 0.5000 0.5000 0.7994; neighbours 6 Co at 2.97 Å, 4 Al at 3.28 Å, 7 Nd at 3.45–4.08 Å
Al ×2 at 0.0000 0.5000 0.5000; neighbours 4 Co at 2.52 Å, 8 Nd at 3.28 Å
Co ×4 at 0.0000 0.2642 0.0000; neighbours 2 Al at 2.52 Å, 2 Co at 2.64–2.96 Å, 6 Nd at 2.97 Å
Volume 98.2 Å³ per formula unit, formation energy -34 kcal/mol